Median bond lengths in relaxed crystals (computed, machine-learned potential)

{"bond": "U–S", "neighbours": "6", "average length, median (Å)": "2.72", "average length, middle 80% (Å)": "2.64–2.78", "crystals": "40", "example": "Ba4Cr2US9"}
{"bond": "U–S", "neighbours": "7", "average length, median (Å)": "2.78", "average length, middle 80% (Å)": "2.74–2.79", "crystals": "8", "example": "TiU3S6"}
{"bond": "U–S", "neighbours": "8", "average length, median (Å)": "2.85", "average length, middle 80% (Å)": "2.80–2.93", "crystals": "50", "example": "FeUS3"}

bond: Ag–S, Ag–S, Ag–S, Ag–S, Ag–S, Ag–S
neighbours: 2, 3, 4, 5, 6, 8
average length, median (Å): 2.43, 2.54, 2.58, 2.72, 2.72, 2.96
average length, middle 80% (Å): 2.38–2.52, 2.45–2.62, 2.49–2.67, 2.69–2.73, 2.66–2.81, 2.93–3.04
crystals: 35, 65, 245, 4, 50, 9
example: Na3AgS2, AgSm3SiS7, Ag2Cr3TaS8, AgTmS2, AgBiS2, AgPr5S8

- Pb–O: neighbours 1, average length, median 2.43 Å, average length, middle 80% 2.33–2.87 Å, crystals 5, example MgPbTiO3
- Pb–O: neighbours 2, average length, median 2.32 Å, average length, middle 80% 2.21–2.56 Å, crystals 5, example PbWO2
- Pb–O: neighbours 3, average length, median 2.23 Å, average length, middle 80% 2.17–2.32 Å, crystals 62, example K4PbO3
- Pb–O: neighbours 4, average length, median 2.33 Å, average length, middle 80% 2.07–2.44 Å, crystals 78, example Pb2AlFeB2O8
- Pb–O: neighbours 5, average length, median 2.40 Å, average length, middle 80% 2.10–2.48 Å, crystals 32, example Pb5MnSb2O11
- Pb–O: neighbours 6, average length, median 2.20 Å, average length, middle 80% 2.14–2.59 Å, crystals 183, example Tl10PbHf3Mo12O48
- Pb–O: neighbours 7, average length, median 2.56 Å, average length, middle 80% 2.47–2.64 Å, crystals 38, example Pb2Al3Si3O16
- Pb–O: neighbours 8, average length, median 2.64 Å, average length, middle 80% 2.56–2.70 Å, crystals 83, example SrPb2Ge12O27
- Pb–O: neighbours 9, average length, median 2.70 Å, average length, middle 80% 2.66–2.74 Å, crystals 20, example PbSO3
- Pb–O: neighbours 10, average length, median 2.77 Å, average length, middle 80% 2.67–2.83 Å, crystals 7, example Na2CaPb3C5O15
- Pb–O: neighbours 12, average length, median 2.80 Å, average length, middle 80% 2.73–2.87 Å, crystals 71, example Pb2ScTaO6